Polymorphs of CrSe (computed, machine-learned potential, ±7 meV/atom)

1) P6_3/mmc, 36.6 Å³ per formula unit, energy above the lowest 0 meV/atom; a = 3.727 Å, c = 6.079 Å
   Cr (0.000, 0.000, 0.500): 6 Se at 2.63 Å
   Se (0.667, 0.333, 0.750): 6 Cr at 2.63 Å

2) P4/nmm, 37.8 Å³ per formula unit, energy above the lowest 156 meV/atom; a = 3.553 Å, c = 5.995 Å; origin choice 2
   Cr (0.750, 0.250, 0.000): 4 Se at 2.43 Å, 4 Cr at 2.51 Å
   Se (0.750, 0.750, 0.277): 4 Cr at 2.43 Å

* * *

Polymorphs of CrTa2NO5 (±6 kJ/mol)

A) Amm2, 100.1 Å³ per formula unit, energy above the lowest 12.2 kJ/mol; a = 9.097 Å, b = 6.616 Å, c = 6.656 Å
   Ta: 5 O at 1.94–2.13 Å, 1 N at 1.91–1.95 Å
   Cr: 4 to 6 O at 1.98–2.05 Å, 0 to 2 N at 2.01 Å
   N: 2 Ta at 1.91–1.95 Å, 1 Cr at 2.01 Å
   O: 1 Cr at 1.98–2.05 Å, 2 Ta at 1.94–2.13 Å

B) Pmn2_1, 100.0 Å³ per formula unit, energy above the lowest 0.0 kJ/mol; a = 9.144 Å, b = 4.675 Å, c = 4.678 Å
   Ta: 1 N at 1.93 Å, 5 O at 1.97–2.08 Å
   Cr: 1 N at 1.99 Å, 5 O at 2.00 Å
   N: 2 Ta at 1.93 Å, 1 Cr at 1.99 Å
   O: 1 Cr at 2.00 Å, 2 Ta at 1.97–2.08 Å

C) P2_1, 100.2 Å³ per formula unit, energy above the lowest 5.8 kJ/mol; a = 4.687 Å, b = 4.680 Å, c = 9.135 Å, β = 90.4 °
   Ta: 4 to 6 O at 1.90–2.24 Å, 0 to 2 N at 1.89–1.97 Å
   Cr: 1 N at 1.98 Å, 5 O at 2.00–2.02 Å
   N: 2 Ta at 1.89–1.97 Å, 1 Cr at 1.98 Å
   O: 2 Ta at 1.90–2.24 Å, 1 Cr at 2.00–2.02 Å

D) Pc, 100.3 Å³ per formula unit, energy above the lowest 7.4 kJ/mol; a = 4.691 Å, b = 4.696 Å, c = 10.227 Å, β = 117.1 °
   Ta: 1 N at 1.90–1.94 Å, 5 O at 1.94–2.14 Å
   Cr: 1 N at 1.99 Å, 5 O at 2.00–2.03 Å
   N: 2 Ta at 1.90–1.94 Å, 1 Cr at 1.99 Å
   O: 2 Ta at 1.94–2.14 Å, 1 Cr at 2.00–2.03 Å

E) Cmmm, 100.0 Å³ per formula unit, energy above the lowest 1.3 kJ/mol; a = 6.583 Å, b = 6.627 Å, c = 9.169 Å
   Ta: 0 to 2 N at 1.94 Å, 4 to 6 O at 1.95–2.11 Å, 0 to 1 Ta at 2.87 Å
   Cr: 0 to 2 N at 1.99 Å, 4 to 6 O at 1.98–2.04 Å
   N: 2 Ta at 1.94 Å, 1 Cr at 1.99 Å
   O: 2 Ta at 1.95–2.11 Å, 1 Cr at 1.98–2.04 Å

F) Cm, 100.1 Å³ per formula unit, energy above the lowest 8.4 kJ/mol; a = 6.626 Å, b = 6.626 Å, c = 9.121 Å, β = 90.4 °
   Ta: 0 to 2 N at 1.89–2.01 Å, 4 to 6 O at 1.94–2.15 Å
   Cr: 1 N at 1.99 Å, 5 O at 2.00–2.02 Å
   N: 2 Ta at 1.89–2.01 Å, 1 Cr at 1.99 Å
   O: 2 Ta at 1.94–2.15 Å, 1 Cr at 2.00–2.02 Å